Crystal structures (calculated, from a machine-learned potential, ±3 kJ/mol per atom)

Li7Co3Mn2O12
Space group C2/m (No. 12), 48 atoms in the conventional cell
Cell: a = 9.499 Å, b = 8.454 Å, c = 4.843 Å, β = 99.12 °
Li ×8; neighbours 6 O at 2.03–2.15 Å
Li ×4; neighbours 6 O at 1.94–2.17 Å
Li ×2; neighbours 6 O at 2.02 Å
Mn ×4; neighbours 6 O at 1.84–1.97 Å
Co ×4; neighbours 6 O at 1.89–1.95 Å
Co ×2; neighbours 6 O at 1.91 Å
O ×8; neighbours 1 Mn at 1.90 Å, 2 Co at 1.91–1.95 Å, 3 Li at 2.09–2.15 Å
O ×4; neighbours 2 Co at 1.89 Å, 4 Li at 1.94–2.03 Å
O ×8; neighbours 1 Mn at 1.84 Å, 1 Co at 1.93 Å, 4 Li at 2.03–2.07 Å
O ×4; neighbours 1 Co at 1.92 Å, 2 Mn at 1.97 Å, 3 Li at 2.08–2.17 Å
Volume 192.0 Å³ per formula unit, formation energy -4538 kJ/mol

Li7CoMn4O12
Space group P1 (No. 1), 24 atoms in the conventional cell
Cell: a = 5.709 Å, b = 5.792 Å, c = 7.456 Å, α = 99.42 °, β = 100.93 °, γ = 119.34 °
Li ×1; neighbours 6 O at 1.98–2.30 Å
Li ×1; neighbours 6 O at 2.06–2.22 Å
Li ×1; neighbours 6 O at 1.98–2.32 Å
Li ×1; neighbours 6 O at 2.00–2.13 Å
Li ×1; neighbours 6 O at 2.08–2.38 Å
Li ×1; neighbours 6 O at 2.05–2.26 Å
Li ×1; neighbours 6 O at 2.02–2.13 Å
Mn ×1; neighbours 6 O at 1.87–1.94 Å
Mn ×1; neighbours 6 O at 1.89–2.17 Å
Mn ×1; neighbours 6 O at 1.87–1.97 Å
Mn ×1; neighbours 6 O at 1.88–2.17 Å
Co ×1; neighbours 6 O at 1.92–1.97 Å
O ×1; neighbours 2 Mn at 1.88–1.94 Å, 4 Li at 2.03–2.13 Å
O ×1; neighbours 3 Mn at 1.89–2.17 Å, 3 Li at 2.05–2.14 Å
O ×1; neighbours 1 Co at 1.94 Å, 2 Mn at 1.95–1.97 Å, 3 Li at 2.08–2.32 Å
O ×1; neighbours 2 Mn at 1.88–2.17 Å, 1 Co at 1.94 Å, 3 Li at 2.00–2.13 Å
O ×1; neighbours 1 Mn at 1.88 Å, 1 Co at 1.93 Å, 4 Li at 1.98–2.17 Å
O ×1; neighbours 2 Mn at 1.89–1.93 Å, 4 Li at 1.99–2.26 Å
O ×1; neighbours 2 Mn at 1.93–1.97 Å, 1 Co at 1.97 Å, 3 Li at 2.10–2.30 Å
O ×1; neighbours 2 Mn at 1.89–1.93 Å, 4 Li at 1.98–2.22 Å
O ×1; neighbours 1 Mn at 1.87 Å, 1 Co at 1.92 Å, 4 Li at 2.02–2.08 Å
O ×1; neighbours 3 Mn at 1.93–2.16 Å, 3 Li at 2.03–2.11 Å
O ×1; neighbours 2 Mn at 1.87–1.91 Å, 4 Li at 1.98–2.38 Å
O ×1; neighbours 1 Co at 1.92 Å, 2 Mn at 1.92–2.15 Å, 3 Li at 2.05–2.11 Å
Volume 201.3 Å³ per formula unit, formation energy -4869 kJ/mol

Li4Co2MnO7
Space group C2/m (No. 12), 56 atoms in the conventional cell
Cell: a = 28.092 Å, b = 2.809 Å, c = 5.712 Å, β = 96.65 °
Li ×4; neighbours 6 O at 2.02–2.23 Å
Li ×2; neighbours 6 O at 2.00–2.09 Å
Li ×4; neighbours 6 O at 1.99–2.11 Å
Li ×4; neighbours 6 O at 2.04–2.10 Å
Li ×2; neighbours 6 O at 2.02–2.04 Å
Mn ×4; neighbours 6 O at 1.77–2.01 Å, 2 Mn at 2.81 Å
Co ×4; neighbours 6 O at 1.91 Å
Co ×4; neighbours 6 O at 1.91 Å
O ×4; neighbours 1 Co at 1.92 Å, 2 Mn at 1.95 Å, 3 Li at 2.09–2.13 Å
O ×4; neighbours 1 Mn at 1.77 Å, 5 Li at 2.00–2.02 Å
O ×4; neighbours 2 Mn at 1.90 Å, 4 Li at 1.99–2.08 Å
O ×4; neighbours 3 Co at 1.91 Å, 3 Li at 2.09–2.23 Å
O ×4; neighbours 3 Co at 1.91 Å, 3 Li at 2.05–2.10 Å
O ×4; neighbours 3 Co at 1.91 Å, 3 Li at 2.07–2.10 Å
O ×4; neighbours 2 Co at 1.92 Å, 1 Mn at 2.01 Å, 3 Li at 2.04–2.11 Å
Volume 111.9 Å³ per formula unit, formation energy -2611 kJ/mol

Li7Co3Mn2O12
Space group C2/m (No. 12), 48 atoms in the conventional cell
Cell: a = 12.477 Å, b = 2.872 Å, c = 11.876 Å, β = 104.72 °
Li ×4; neighbours 6 O at 1.94–2.29 Å
Li ×4; neighbours 6 O at 1.98–2.48 Å
Li ×4; neighbours 6 O at 1.99–2.20 Å
Li ×2; neighbours 6 O at 2.08–2.13 Å
Mn ×4; neighbours 6 O at 1.83–1.96 Å
Co ×2; neighbours 6 O at 1.92 Å
Co ×4; neighbours 6 O at 1.77–2.27 Å
O ×4; neighbours 2 Co at 1.95 Å, 4 Li at 1.98–2.08 Å
O ×4; neighbours 1 Co at 1.77 Å, 5 Li at 1.94–2.13 Å
O ×4; neighbours 1 Mn at 1.83 Å, 3 Li at 1.99–2.25 Å, 2 Co at 2.18 Å
O ×4; neighbours 1 Co at 1.92 Å, 2 Mn at 1.96 Å, 3 Li at 2.18–2.20 Å
O ×4; neighbours 2 Co at 1.92 Å, 1 Mn at 1.95 Å, 3 Li at 2.05–2.29 Å
O ×4; neighbours 2 Mn at 1.88 Å, 3 Li at 1.99–2.48 Å, 1 Co at 2.27 Å
Volume 205.8 Å³ per formula unit, formation energy -4334 kJ/mol